# Relaxed crystal structures (computed, ±6 kJ/mol per atom)

### KCeCl4O4
Space group P2_1 (No. 4), 20 atoms in the conventional cell
Cell: a = 5.351 Å, b = 13.210 Å, c = 6.959 Å, β = 108.57 °
K ×2 at 0.8813 0.6720 0.4145; neighbours 3 O at 2.64–3.15 Å, 6 Cl at 2.93–3.80 Å
Ce ×2 at 0.8166 0.9925 0.0436; neighbours 4 O at 1.83–2.74 Å, 4 Cl at 2.73–3.71 Å
Cl ×2 at 0.5411 0.7247 0.8949; neighbours 1 O at 1.74 Å, 1 K at 3.56 Å, 1 Ce at 3.71 Å
Cl ×2 at 0.7473 0.4678 0.1009; neighbours 2 Ce at 2.84–2.88 Å, 1 K at 3.40 Å
Cl ×2 at 0.3698 0.8584 0.4730; neighbours 1 O at 1.56 Å, 2 K at 3.52–3.80 Å
Cl ×2 at 0.6612 0.0961 0.6859; neighbours 1 Ce at 2.73 Å, 2 K at 2.93 Å
O ×2 at 0.7036 0.4501 0.6762; neighbours 1 Cl at 1.56 Å, 1 Ce at 2.74 Å
O ×2 at 0.2208 0.3438 0.8055; neighbours 1 O at 1.44 Å, 1 Ce at 2.27 Å, 1 K at 2.69 Å
O ×2 at 0.8153 0.7978 0.0169; neighbours 1 O at 1.44 Å, 1 Cl at 1.74 Å, 1 Ce at 2.58 Å, 1 K at 3.15 Å
O ×2 at 0.8585 0.0967 0.2252; neighbours 1 Ce at 1.83 Å, 1 K at 2.64 Å
Volume 233.2 Å³ per formula unit, formation energy −1206 kJ/mol

---

### ZnH12C2N4S2Cl2O4
Space group Pmn2_1 (No. 31), 54 atoms in the conventional cell
Cell: a = 14.179 Å, b = 4.779 Å, c = 8.669 Å
Zn ×2 at 0.0000 0.4172 0.3304; neighbours 2 N at 2.08 Å, 2 Cl at 2.20–2.26 Å
H ×4 at 0.6244 0.2511 0.2703; neighbours 1 C at 1.09 Å
H ×4 at 0.5843 0.0120 0.4170; neighbours 1 C at 1.09 Å
H ×4 at 0.6687 0.2732 0.4646; neighbours 1 C at 1.09 Å
H ×4 at 0.8175 0.1803 0.1764; neighbours 1 N at 1.02 Å
H ×4 at 0.8307 0.3760 0.4393; neighbours 1 N at 1.02 Å
H ×4 at 0.8909 0.0878 0.4772; neighbours 1 N at 1.02 Å
C ×4 at 0.6433 0.1351 0.3738; neighbours 3 H at 1.09 Å, 1 S at 1.75 Å
S ×4 at 0.7322 0.8952 0.3286; neighbours 2 O at 1.43 Å, 1 N at 1.65 Å, 1 C at 1.75 Å
N ×4 at 0.8275 0.0689 0.2754; neighbours 1 H at 1.02 Å, 1 N at 1.42 Å, 1 S at 1.65 Å
N ×4 at 0.8738 0.2268 0.3923; neighbours 2 H at 1.02 Å, 1 N at 1.42 Å, 1 Zn at 2.08 Å
Cl ×2 at 0.0000 0.7284 0.5270; neighbours 1 Zn at 2.26 Å
Cl ×2 at 0.0000 0.4409 0.0765; neighbours 1 Zn at 2.20 Å
O ×4 at 0.7062 0.7331 0.1966; neighbours 1 S at 1.43 Å
O ×4 at 0.7578 0.7509 0.4684; neighbours 1 S at 1.44 Å
Volume 293.7 Å³ per formula unit, formation energy −1333 kJ/mol

---

### Pt3Al
Space group Pm-3m (No. 221), 4 atoms in the conventional cell
Cell: a = 3.864 Å
Al ×1 at 0.5000 0.5000 0.5000; neighbours 12 Pt at 2.73 Å
Pt ×3 at 0.5000 0.0000 0.0000; neighbours 4 Al at 2.73 Å, 8 Pt at 2.73 Å
Volume 57.7 Å³ per formula unit, formation energy −260 kJ/mol
Same arrangement of atoms: CoHg3, Sr3Pa, Eu3Zr, CrNi3

---

### Bi2O5
Space group P2_1/c (No. 14), 28 atoms in the conventional cell
Cell: a = 5.263 Å, b = 10.299 Å, c = 8.755 Å, β = 118.76 °
Bi ×4 at 0.2979 0.4029 0.0477; neighbours 7 O at 2.04–2.85 Å
Bi ×4 at 0.4804 0.8862 0.8707; neighbours 6 O at 2.01–2.26 Å
O ×4 at 0.5532 0.9293 0.6419; neighbours 3 Bi at 2.10–2.26 Å
O ×4 at 0.0874 0.9845 0.6672; neighbours 3 Bi at 2.16–2.22 Å
O ×4 at 0.3081 0.7935 0.3261; neighbours 2 Bi at 2.01–2.14 Å
O ×4 at 0.6025 0.4227 0.4184; neighbours 3 Bi at 2.05–2.85 Å
O ×4 at 0.8718 0.7211 0.4756; neighbours 2 Bi at 2.04–2.12 Å
Volume 104.0 Å³ per formula unit, formation energy −355 kJ/mol

---

### Li4Ti4V5O18
Space group Pbam (No. 55), 62 atoms in the conventional cell
Cell: a = 9.259 Å, b = 23.331 Å, c = 2.900 Å
Li ×4 at 0.1993 0.9893 0.5000; neighbours 5 O at 2.02–2.07 Å
Li ×4 at 0.1623 0.1980 0.5000; neighbours 5 O at 2.18–2.25 Å
Ti ×4 at 0.9783 0.0992 0.5000; neighbours 6 O at 1.89–2.03 Å
Ti ×4 at 0.1954 0.8087 0.0000; neighbours 6 O at 1.91–2.09 Å
V ×2 at 0.0000 0.5000 0.5000; neighbours 6 O at 1.98–2.15 Å
V ×4 at 0.9639 0.3182 0.5000; neighbours 6 O at 2.01–2.11 Å
V ×4 at 0.1808 0.5856 0.0000; neighbours 6 O at 1.87–1.99 Å
O ×4 at 0.9652 0.4088 0.5000; neighbours 4 V at 1.99–2.15 Å
O ×4 at 0.0792 0.9474 0.0000; neighbours 2 Ti at 1.89 Å, 2 Li at 2.07 Å
O ×4 at 0.0139 0.1582 0.0000; neighbours 3 Ti at 2.03–2.09 Å, 2 Li at 2.20 Å
O ×4 at 0.1817 0.6656 0.0000; neighbours 3 V at 1.87–2.02 Å, 2 Li at 2.18 Å
O ×4 at 0.1442 0.7564 0.5000; neighbours 2 Ti at 1.95 Å, 1 V at 2.01 Å, 1 Li at 2.25 Å
O ×4 at 0.1449 0.5021 0.0000; neighbours 3 V at 1.98 Å, 2 Li at 2.07 Å
O ×4 at 0.1013 0.2946 0.0000; neighbours 1 Ti at 1.91 Å, 2 V at 2.01 Å
O ×4 at 0.2138 0.8623 0.5000; neighbours 3 Ti at 1.92–1.99 Å
O ×4 at 0.1765 0.0754 0.5000; neighbours 1 Ti at 1.92 Å, 2 V at 1.98 Å, 1 Li at 2.02 Å
Volume 313.3 Å³ per formula unit, formation energy −8223 kJ/mol

---

### Er2Co17
Space group P6_3/mmc (No. 194), 38 atoms in the conventional cell
Cell: a = 8.257 Å, c = 8.054 Å
Er ×2 at 0.0000 0.0000 0.7500; neighbours 18 Co at 2.92–3.23 Å, 2 Er at 4.03 Å
Er ×2 at 0.6667 0.3333 0.2500; neighbours 20 Co at 2.87–3.12 Å
Co ×6 at 0.0000 0.5000 0.5000; neighbours 10 Co at 2.38–2.53 Å, 2 Er at 3.12 Å
Co ×12 at 0.9547 0.6263 0.7500; neighbours 10 Co at 2.34–2.66 Å, 2 Er at 2.92–2.97 Å
Co ×12 at 0.3322 0.1661 0.4789; neighbours 9 Co at 2.39–2.60 Å, 3 Er at 3.01–3.23 Å
Co ×4 at 0.6667 0.3333 0.6065; neighbours 13 Co at 2.31–2.66 Å, 1 Er at 2.87 Å
Volume 237.8 Å³ per formula unit, formation energy −175 kJ/mol
Same arrangement of atoms: Nd2Zn17, Tm2Zn17, Er2Zn17, Y2Ni17

---

### YScAl2
Space group Fm-3m (No. 225), 16 atoms in the conventional cell
Cell: a = 6.949 Å
Y ×4 at 0.5000 0.5000 0.5000; neighbours 8 Al at 3.01 Å, 6 Sc at 3.47 Å
Sc ×4 at 0.5000 0.5000 0.0000; neighbours 8 Al at 3.01 Å, 6 Y at 3.47 Å
Al ×8 at 0.2500 0.7500 0.2500; neighbours 4 Sc at 3.01 Å, 4 Y at 3.01 Å
Volume 83.9 Å³ per formula unit, formation energy −173 kJ/mol
Same arrangement of atoms: ErLuCu2, Be2IrPt, Mg2SmDy, YbEuPd2

---

### Na3Np
Space group P6_3/mmc (No. 194), 8 atoms in the conventional cell
Cell: a = 7.428 Å, c = 6.003 Å
Na ×6 at 0.3292 0.1646 0.7500; neighbours 8 Na at 3.67–3.76 Å, 4 Np at 3.70 Å
Np ×2 at 0.6667 0.3333 0.2500; neighbours 12 Na at 3.70 Å
Volume 143.5 Å³ per formula unit, formation energy 235 kJ/mol
Same arrangement of atoms: Eu3Ho, DyTm3, Eu3Tl, HoTm3